Crystal structures of HfN2 (calculated, from a machine-learned potential, ±1.9 kJ/mol)

a) Pa-3, 33.3 Å³ per formula unit, relative energy 0.0 kJ/mol; a = 5.107 Å
   Hf (0.500, 0.500, 0.000): 12 N at 2.20–3.06 Å
   N (0.087, 0.913, 0.413): 1 N at 1.54 Å, 6 Hf at 2.20–3.06 Å
b) P-6m2, 34.6 Å³ per formula unit, relative energy 37.3 kJ/mol; a = 3.238 Å, c = 3.806 Å
   Hf (0.667, 0.333, 0.000): 6 N at 2.21 Å
   N (0.000, 0.000, 0.310): 1 N at 1.45 Å, 3 Hf at 2.21 Å
c) P6_3/mmc, 34.6 Å³ per formula unit, relative energy 32.0 kJ/mol; a = 3.248 Å, c = 7.582 Å
   Hf (0.333, 0.667, 0.750): 6 N at 2.21 Å
   N (0.000, 0.000, 0.904): 1 N at 1.45 Å, 3 Hf at 2.21 Å

Crystal structures of HfNF5 (±5 kJ/mol)

1) P2_1/c, 114.6 Å³ per formula unit, energy above the lowest 6.5 kJ/mol; a = 7.456 Å, b = 8.220 Å, c = 8.276 Å, β = 115.4 °
   Hf: 6 F at 1.90–2.12 Å
   N: 1 F at 1.32 Å
   F: 0 to 2 Hf at 1.90–2.12 Å, 0 to 1 N at 1.32 Å
2) P1, 112.9 Å³ per formula unit, energy above the lowest 0.0 kJ/mol; a = 4.889 Å, b = 6.439 Å, c = 7.549 Å, α = 77.3 °, β = 77.3 °, γ = 89.9 °
   Hf: 6 F at 1.89–2.15 Å
   N: 1 F at 1.32 Å
   F: 0 to 2 Hf at 1.89–2.15 Å, 0 to 1 N at 1.32 Å

Crystal structures of HfNbB4 (±0.9 kcal/mol)

1) P6/mmm, 56.9 Å³ per formula unit, relative energy 0.3 kcal/mol; a = 3.113 Å, c = 6.783 Å
   Hf (0.000, 0.000, 0.000): 12 B at 2.49 Å, 6 Hf at 3.11 Å, 2 Nb at 3.39 Å
   Nb (0.000, 0.000, 0.500): 12 B at 2.45 Å, 6 Nb at 3.11 Å, 2 Hf at 3.39 Å
   B (0.333, 0.667, 0.746): 3 B at 1.80 Å, 3 Nb at 2.45 Å, 3 Hf at 2.49 Å

2) Immm, 56.9 Å³ per formula unit, relative energy 0.0 kcal/mol; a = 3.114 Å, b = 5.383 Å, c = 6.793 Å
   Hf (0.000, 0.500, 0.500): 12 B at 2.47 Å, 6 Nb at 3.11–3.40 Å, 2 Hf at 3.11 Å
   Nb (0.000, 0.500, 0.000): 12 B at 2.47 Å, 6 Hf at 3.11–3.40 Å, 2 Nb at 3.11 Å
   B (0.500, 0.334, 0.250): 3 B at 1.79 Å, 3 Nb at 2.47 Å, 3 Hf at 2.47 Å

Crystal structures of HfNi2Sb (±0.6 kcal/mol)

a) P6_3/mmc, 62.3 Å³ per formula unit, energy above the lowest 25.9 kcal/mol; a = 4.395 Å, c = 7.445 Å
   Hf (0.000, 0.000, 0.500): 6 Ni at 2.63 Å, 6 Sb at 3.15 Å, 2 Hf at 3.72 Å
   Ni (0.667, 0.333, 0.092): 4 Ni at 2.35–2.88 Å, 4 Sb at 2.55–2.80 Å, 3 Hf at 2.63 Å
   Sb (0.667, 0.333, 0.750): 8 Ni at 2.55–2.80 Å, 6 Hf at 3.15 Å

b) P6_3/mmc, 61.8 Å³ per formula unit, energy above the lowest 0.0 kcal/mol; a = 4.178 Å, c = 8.179 Å
   Hf (0.667, 0.333, 0.750): 8 Ni at 2.73–2.82 Å, 6 Sb at 3.16 Å, 6 Hf at 4.18 Å
   Ni (0.667, 0.333, 0.405): 3 Sb at 2.53 Å, 4 Ni at 2.54–2.87 Å, 4 Hf at 2.73–2.82 Å
   Sb (0.000, 0.000, 0.000): 6 Ni at 2.53 Å, 6 Hf at 3.16 Å